# Lowest-energy products of mixtures of solids, 0 K (calculated)

RbCl + Li: no products of lower energy found
CdCl2 + AlCl3: no products of lower energy found
3 VF5 + 5 Er → 3 V + 5 ErF3   -958 ± 10 kcal/mol
8 BN + 7 Ca → CaB4 + 2 Ca3B2N4   -84 ± 40 kcal/mol
4 P2S5 + 10 Pb → 3 P + 5 PbS + 5 PbPS3   -257 ± 30 kcal/mol
3 PdSe2 + 4 Ce → 3 Pd + 2 Ce2Se3   -451 ± 11 kcal/mol
TbCl3 + SiCl4: no products of lower energy found
WS2 + Ac2S3: no products of lower energy found